# Polymorphs of Ba (calculated, ±7 meV/atom)

1) Fm-3m, 62.7 Å³ per formula unit, energy above the lowest 22 meV/atom
   Ba: 12 Ba at 4.46 Å

2) Fmmm, 62.7 Å³ per formula unit, energy above the lowest 22 meV/atom
   Ba: 12 Ba at 4.44–4.48 Å

3) P6/mmm, 60.0 Å³ per formula unit, energy above the lowest 187 meV/atom
   Ba: 8 Ba at 3.88–4.22 Å

4) Im-3m, 61.1 Å³ per formula unit, energy above the lowest 0 meV/atom
   Ba: 14 Ba at 4.30–4.96 Å

5) P6_3/mmc, 62.0 Å³ per formula unit, energy above the lowest 18 meV/atom
   Ba: 12 Ba at 4.43–4.46 Å

6) I4/mmm, 61.1 Å³ per formula unit, energy above the lowest 0 meV/atom
   Ba: 14 Ba at 4.30–4.97 Å

7) Cmcm, 62.3 Å³ per formula unit, energy above the lowest 18 meV/atom
   Ba: 12 Ba at 4.41–4.48 Å

8) Im-3m, 60.8 Å³ per formula unit, energy above the lowest 0 meV/atom
   Ba: 14 Ba at 4.29–4.95 Å

* * *

# Crystal structures (±5 kJ/mol per atom)

Ba3Sr
Space group P6_3/mmc (No. 194), 8 atoms in the conventional cell
Cell: a = 8.798 Å, c = 7.248 Å
Ba ×6 at 0.3335 0.1667 0.7500
Sr ×2 at 0.6667 0.3333 0.2500
Volume 242.9 Å³ per formula unit, formation energy 6 kJ/mol

BaSr3
Space group I4/mmm (No. 139), 8 atoms in the conventional cell
Cell: a = 6.121 Å, c = 12.140 Å
Ba ×2 at 0.0000 0.0000 0.0000
Sr ×4 at 0.5000 0.0000 0.7500
Sr ×2 at 0.0000 0.0000 0.5000
Volume 227.4 Å³ per formula unit, formation energy 1 kJ/mol

BaSr
Space group Cmmm (No. 65), 4 atoms in the conventional cell
Cell: a = 4.919 Å, b = 6.793 Å, c = 6.789 Å
Ba ×2 at 0.5000 0.5000 0.0000
Sr ×2 at 0.5000 0.0000 0.5000
Volume 113.4 Å³ per formula unit, formation energy 1 kJ/mol

BaSrYb2
Space group Fm-3m (No. 225), 16 atoms in the conventional cell
Cell: a = 9.203 Å
Ba ×4 at 0.5000 0.5000 0.5000
Sr ×4 at 0.5000 0.5000 0.0000
Yb ×8 at 0.7500 0.7500 0.2500
Volume 194.8 Å³ per formula unit, formation energy 6 kJ/mol

Ba3Tb
Space group P6_3/mmc (No. 194), 8 atoms in the conventional cell
Cell: a = 8.353 Å, c = 6.704 Å
Ba ×6 at 0.3434 0.1717 0.7500
Tb ×2 at 0.6667 0.3333 0.2500
Volume 202.5 Å³ per formula unit, formation energy 89 kJ/mol

BaTe3
Space group P-42_1m (No. 113), 8 atoms in the conventional cell
Cell: a = 7.881 Å, c = 4.392 Å
Ba ×2 at 0.0000 0.0000 0.0000
Te ×4 at 0.2974 0.2026 0.5035
Te ×2 at 0.5000 0.0000 0.8746
Volume 136.4 Å³ per formula unit, formation energy -415 kJ/mol

BaTe
Space group Fm-3m (No. 225), 8 atoms in the conventional cell
Cell: a = 6.964 Å
Ba ×4 at 0.0000 0.5000 0.5000
Te ×4 at 0.0000 0.0000 0.5000
Volume 84.4 Å³ per formula unit, formation energy -406 kJ/mol

BaThTe4
Space group C2/m (No. 12), 24 atoms in the conventional cell
Cell: a = 16.014 Å, b = 6.418 Å, c = 10.338 Å, β = 128.97 °
Ba ×4 at 0.0977 0.0000 0.8027
Th ×4 at 0.8587 0.5000 0.7208
Te ×8 at 0.6413 0.7509 0.5451
Te ×4 at 0.8973 0.0000 0.8473
Te ×4 at 0.8871 0.5000 0.0553
Volume 206.5 Å³ per formula unit, formation energy -847 kJ/mol

* * *

# Crystal structures (±0.05 eV/atom)

### BaReH9
Space group Cmcm (No. 63), 44 atoms in the conventional cell
Cell: a = 5.208 Å, b = 9.031 Å, c = 9.275 Å
Ba ×4 at 0.0000 0.5000 0.5000
Re ×4 at 0.0000 0.1681 0.7500
H ×8 at 0.0000 0.0780 0.5924
H ×16 at 0.2322 0.2370 0.8591
H ×8 at 0.2267 0.0340 0.7500
H ×4 at 0.0000 0.3510 0.7500
Volume 109.1 Å³ per formula unit, formation energy -0.262 eV/atom

### BaReH9
Space group P2_1/m (No. 11), 22 atoms in the conventional cell
Cell: a = 3.719 Å, b = 10.313 Å, c = 5.004 Å, β = 90.11 °
Ba ×2 at 0.5000 0.0000 0.5000
Re ×2 at 0.0109 0.7500 0.9313
H ×2 at 0.7896 0.7500 0.6446
H ×4 at 0.0005 0.5956 0.8170
H ×4 at 0.4521 0.5323 0.9972
H ×4 at 0.0090 0.6457 0.2057
H ×2 at 0.2405 0.7500 0.6492
H ×2 at 0.5076 0.7500 0.0061
Volume 96.0 Å³ per formula unit, formation energy -0.065 eV/atom

### Ba2RuH6
Space group Fm-3m (No. 225), 36 atoms in the conventional cell
Cell: a = 7.952 Å
Ba ×8 at 0.2500 0.7500 0.7500
H ×24 at 0.0000 0.5000 0.7825
Ru ×4 at 0.0000 0.5000 0.0000
Volume 125.7 Å³ per formula unit, formation energy -0.614 eV/atom
Same arrangement of atoms: Eu2IrH6, Cs2SiF6, Rb2MnF6, Cs2WCl6

### BaInHfNbO6
Space group F-43m (No. 216), 40 atoms in the conventional cell
Cell: a = 8.191 Å
Ba ×4 at 0.2500 0.7500 0.7500
Hf ×4 at 0.5000 0.0000 0.5000
Nb ×4 at 0.0000 0.5000 0.0000
In ×4 at 0.2500 0.7500 0.2500
O ×24 at 0.2561 0.0000 0.0000
Volume 137.4 Å³ per formula unit, formation energy -2.961 eV/atom
Same arrangement of atoms: CaEuNbWO6, KPrVWO6, CaTiSnNbO6, NaSrSmWO6

* * *

# Crystal structures (±0.03 eV/atom)

BaCaI4
Space group Pbcn (No. 60), 24 atoms in the conventional cell
Cell: a = 7.439 Å, b = 18.868 Å, c = 7.924 Å
Ba ×4 at 0.5000 0.6759 0.2500
Ca ×4 at 0.5000 0.9363 0.2500
I ×8 at 0.7460 0.8166 0.1094
I ×8 at 0.7601 0.5486 0.0676
Volume 278.1 Å³ per formula unit, formation energy -1.924 eV/atom

---

BaB4Sb2O12
Space group C2/c (No. 15), 76 atoms in the conventional cell
Cell: a = 6.947 Å, b = 11.789 Å, c = 10.981 Å, β = 102.79 °
Ba ×4 at 0.5000 0.5337 0.2500
B ×8 at 0.6174 0.9732 0.3919
B ×8 at 0.3512 0.8282 0.3800
Sb ×4 at 0.5000 0.1928 0.2500
Sb ×4 at 0.2500 0.2500 0.5000
O ×8 at 0.3060 0.1822 0.3511
O ×8 at 0.7750 0.9045 0.4372
O ×8 at 0.6632 0.0779 0.3551
O ×8 at 0.4221 0.9388 0.3771
O ×8 at 0.4728 0.7381 0.4120
O ×8 at 0.6514 0.3188 0.3434
Volume 219.3 Å³ per formula unit, formation energy -2.466 eV/atom

* * *

# Crystal structures (±0.05 eV per atom)

### BaInGe
Space group P3m1 (No. 156), 3 atoms in the conventional cell
Cell: a = 4.541 Å, c = 5.107 Å
Ba ×1 at 0.3333 0.6667 0.0100; neighbours 6 Ge at 3.42–3.92 Å, 6 In at 3.52–3.81 Å, 8 Ba at 4.54–5.11 Å
In ×1 at 0.6667 0.3333 0.5505; neighbours 3 Ge at 2.68 Å, 6 Ba at 3.52–3.81 Å
Ge ×1 at 0.0000 0.0000 0.4395; neighbours 3 In at 2.68 Å, 6 Ba at 3.42–3.92 Å
Volume 91.2 Å³ per formula unit, formation energy −1.69 eV per formula unit

### KBaCeWO6
Space group F-43m (No. 216), 40 atoms in the conventional cell
Cell: a = 8.494 Å
K ×4 at 0.2500 0.2500 0.7500; neighbours 12 O at 3.01 Å
Ba ×4 at 0.2500 0.2500 0.2500; neighbours 12 O at 3.01 Å
Ce ×4 at 0.0000 0.0000 0.5000; neighbours 6 O at 2.33 Å
W ×4 at 0.0000 0.0000 0.0000; neighbours 6 O at 1.92 Å
O ×24 at 0.2739 0.5000 0.0000; neighbours 1 W at 1.92 Å, 1 Ce at 2.33 Å, 2 K at 3.01 Å, 2 Ba at 3.01 Å
Volume 153.2 Å³ per formula unit, formation energy −29.12 eV per formula unit

* * *

# GBa3 (Fm-3m), G = K, Rb and Cs (±0.05 eV/atom)

compound  a (Å)   G–Ba distance (Å)  formation energy from the elements (eV/atom)
KBa3      10.127  4.39               0.112
RbBa3     10.265  4.44               0.132
CsBa3     10.379  4.49               0.157